# Polymorphs of Na4Al3TaP6O24 (computed, ±20 kJ/mol)

1) P1, 441.3 Å³ per formula unit, relative energy 0.0 kJ/mol; a = 8.457 Å, b = 8.460 Å, c = 8.617 Å, α = 90.1 °, β = 119.2 °, γ = 120.0 °
   Na: 6 to 8 O at 2.28–2.78 Å
   Ta: 6 O at 1.94–1.98 Å
   Al: 6 O at 1.80–2.01 Å
   P: 4 O at 1.50–1.58 Å
   O: 1 P at 1.50–1.58 Å, 0 to 1 Al at 1.80–2.01 Å, 0 to 3 Na at 2.28–2.78 Å, 0 to 1 Ta at 1.94–1.98 Å

2) P1, 442.6 Å³ per formula unit, relative energy 5.8 kJ/mol; a = 8.455 Å, b = 8.460 Å, c = 21.427 Å, α = 89.9 °, β = 89.9 °, γ = 60.0 °
   Na: 5 to 8 O at 2.25–3.02 Å
   Ta: 6 O at 1.92–1.97 Å
   Al: 6 O at 1.82–2.01 Å
   P: 4 O at 1.49–1.58 Å
   O: 1 P at 1.49–1.58 Å, 0 to 1 Al at 1.82–2.01 Å, 0 to 3 Na at 2.25–3.02 Å, 0 to 1 Ta at 1.92–1.97 Å

---

# Polymorphs of Na4BaO3 (±7 meV/atom)

1) Cc, 141.5 Å³ per formula unit, energy above the lowest 0 meV/atom; a = 12.929 Å, b = 5.649 Å, c = 8.185 Å, β = 108.7 °
   Ba: 4 O at 2.56–2.58 Å
   Na: 3 to 4 O at 2.21–3.02 Å
   O: 4 to 5 Na at 2.21–3.02 Å, 1 to 2 Ba at 2.56–2.58 Å

2) P1, 140.6 Å³ per formula unit, energy above the lowest 12 meV/atom; a = 5.729 Å, b = 5.869 Å, c = 8.884 Å, α = 108.6 °, β = 94.8 °, γ = 92.6 °
   Ba: 4 O at 2.53–2.62 Å
   Na: 3 to 4 O at 2.20–2.74 Å
   O: 4 to 5 Na at 2.20–2.74 Å, 1 to 2 Ba at 2.53–2.62 Å

---

# Polymorphs of Na4BaTi2B2Si10O30 (±8 kcal/mol)

A) P-1, 666.2 Å³ per formula unit, relative energy 206.3 kcal/mol; a = 7.362 Å, b = 9.714 Å, c = 10.501 Å, α = 64.7 °, β = 87.5 °, γ = 79.2 °
   Ba: 12 O at 2.74–3.43 Å
   Na: 6 O at 2.25–2.98 Å
   Ti: 6 O at 1.93–2.04 Å
   Si: 4 O at 1.58–1.66 Å, 0 to 1 B at 2.17 Å
   B: 4 O at 1.44–1.55 Å, 1 Si at 2.17 Å
   O: 0 to 1 B at 1.44–1.55 Å, 1 to 2 Si at 1.58–1.66 Å, 0 to 1 Ba at 2.74–3.43 Å, 0 to 1 Ti at 1.93–2.04 Å, 0 to 2 Na at 2.25–2.98 Å

B) P-1, 584.3 Å³ per formula unit, relative energy 0.0 kcal/mol; a = 7.163 Å, b = 9.686 Å, c = 9.691 Å, α = 119.5 °, β = 92.0 °, γ = 91.6 °
   Ba: 10 O at 2.76–3.00 Å
   Na: 8 to 9 O at 2.24–3.02 Å
   Ti: 6 O at 1.88–2.02 Å, 1 Ti at 2.86 Å
   Si: 4 O at 1.56–1.65 Å
   B: 4 O at 1.42–1.48 Å
   O: 0 to 2 Si at 1.56–1.65 Å, 0 to 2 Na at 2.24–3.02 Å, 0 to 1 B at 1.42–1.48 Å, 0 to 1 Ba at 2.76–3.00 Å, 0 to 2 Ti at 1.88–2.02 Å

---

# Polymorphs of Na4Bi2O5 (±7 kJ/mol)

A) Pnna, 188.8 Å³ per formula unit, relative energy 88.5 kJ/mol; a = 15.047 Å, b = 5.070 Å, c = 9.898 Å
   Na: 4 to 5 O at 2.13–2.68 Å
   Bi: 4 O at 2.04–2.63 Å
   O: 1 to 2 Bi at 2.04–2.63 Å, 3 to 4 Na at 2.13–2.68 Å

B) P-1, 170.4 Å³ per formula unit, relative energy 0.0 kJ/mol; a = 5.132 Å, b = 8.689 Å, c = 8.854 Å, α = 102.9 °, β = 106.5 °, γ = 107.2 °
   Na: 4 to 6 O at 2.25–2.72 Å
   Bi: 3 to 4 O at 2.02–2.45 Å
   O: 1 to 2 Bi at 2.02–2.45 Å, 3 to 5 Na at 2.25–2.72 Å

C) P2_1/c, 186.3 Å³ per formula unit, relative energy 65.5 kJ/mol; a = 8.701 Å, b = 6.096 Å, c = 16.132 Å, β = 119.4 °
   Na: 4 to 5 O at 2.23–2.59 Å
   Bi: 3 to 4 O at 2.03–2.71 Å
   O: 1 to 2 Bi at 2.03–2.71 Å, 2 to 5 Na at 2.23–2.59 Å